Relaxed crystal structures (calculated, from a machine-learned potential, ±1.2 kcal/mol per atom)

V2O3F3
Space group P1 (No. 1), 16 atoms in the conventional cell
Cell: a = 5.134 Å, b = 5.228 Å, c = 8.836 Å, α = 74.18 °, β = 89.38 °, γ = 62.01 °
V ×1; neighbours 3 O at 1.60–2.24 Å, 3 F at 1.93 Å
V ×1; neighbours 3 O at 1.60–2.24 Å, 3 F at 1.93 Å
V ×1; neighbours 3 O at 1.61–2.25 Å, 3 F at 1.89–2.06 Å
V ×1; neighbours 3 O at 1.61–2.26 Å, 3 F at 1.88–2.06 Å
O ×1; neighbours 2 V at 1.60–2.24 Å
O ×1; neighbours 2 V at 1.61–2.26 Å
O ×1; neighbours 2 V at 1.60–2.25 Å
O ×1; neighbours 2 V at 1.61–2.24 Å
O ×1; neighbours 2 V at 1.65–1.94 Å
O ×1; neighbours 2 V at 1.65–1.95 Å
F ×1; neighbours 2 V at 1.91–1.94 Å
F ×1; neighbours 2 V at 1.91–1.94 Å
F ×1; neighbours 2 V at 1.93 Å
F ×1; neighbours 2 V at 1.88–2.06 Å
F ×1; neighbours 2 V at 1.93–1.95 Å
F ×1; neighbours 2 V at 1.89–2.06 Å
Volume 99.8 Å³ per formula unit, formation energy -493 kcal/mol

KCN
Space group P1 (No. 1), 12 atoms in the conventional cell
Cell: a = 5.124 Å, b = 5.610 Å, c = 8.055 Å, α = 77.79 °, β = 83.27 °, γ = 73.10 °
K ×1; neighbours 4 N at 2.71–2.85 Å
K ×1; neighbours 5 N at 2.68–3.06 Å
K ×1; neighbours 6 N at 2.72–3.36 Å
K ×1; neighbours 3 N at 2.78–3.01 Å
C ×1; neighbours 1 N at 1.35 Å, 1 C at 1.52 Å
C ×1; neighbours 2 C at 1.37–1.52 Å, 1 N at 1.42 Å
C ×1; neighbours 2 C at 1.37–1.54 Å, 1 N at 1.41 Å
C ×1; neighbours 1 N at 1.35 Å, 1 C at 1.54 Å
N ×1; neighbours 1 C at 1.35 Å, 1 N at 1.48 Å, 4 K at 2.72–3.01 Å
N ×1; neighbours 1 C at 1.42 Å, 1 N at 1.48 Å, 5 K at 2.71–3.36 Å
N ×1; neighbours 1 C at 1.41 Å, 1 N at 1.47 Å, 5 K at 2.76–3.27 Å
N ×1; neighbours 1 C at 1.35 Å, 1 N at 1.47 Å, 4 K at 2.68–2.97 Å
Volume 54.0 Å³ per formula unit, formation energy 22 kcal/mol

---

Relaxed crystal structures (±0.03 eV/atom)

### Mg14BSbO16
Space group P4mm (No. 99), 32 atoms in the conventional cell
Cell: a = 8.581 Å, c = 4.267 Å
Mg ×2 at 0.5000 0.0000 0.0035; neighbours 6 O at 1.96–2.14 Å
Mg ×4 at 0.5000 0.7479 0.5023; neighbours 6 O at 2.13–2.27 Å
Mg ×4 at 0.0000 0.7358 0.5081; neighbours 6 O at 2.02–2.29 Å
Mg ×4 at 0.7375 0.7375 0.0010; neighbours 6 O at 2.06–2.25 Å
B ×1 at 0.5000 0.5000 0.0018; neighbours 1 O at 1.34 Å
Sb ×1 at 0.0000 0.0000 0.0340; neighbours 6 O at 1.91–2.36 Å
O ×4 at 0.7715 0.5000 0.0015; neighbours 5 Mg at 1.96–2.15 Å
O ×4 at 0.7425 0.0000 0.9990; neighbours 5 Mg at 2.08–2.25 Å, 1 Sb at 2.21 Å
O ×4 at 0.7487 0.7487 0.5011; neighbours 6 Mg at 2.13–2.16 Å
O ×1 at 0.5000 0.5000 0.3159; neighbours 1 B at 1.34 Å, 4 Mg at 2.27 Å
O ×2 at 0.5000 0.0000 0.5018; neighbours 6 Mg at 2.02–2.16 Å
O ×1 at 0.0000 0.0000 0.5869; neighbours 2 Sb at 1.91–2.36 Å, 4 Mg at 2.29 Å
Volume 314.2 Å³ per formula unit, formation energy −2.679 eV/atom

### LiSnP2O7
Space group P-1 (No. 2), 44 atoms in the conventional cell
Cell: a = 5.213 Å, b = 7.916 Å, c = 14.401 Å, α = 102.45 °, β = 95.67 °, γ = 91.10 °
Li ×2 at 0.7375 0.2815 0.8288; neighbours 4 O at 1.83–2.42 Å
Li ×2 at 0.8525 0.3850 0.3429; neighbours 5 O at 1.78–2.41 Å
Sn ×2 at 0.2238 0.0961 0.3636; neighbours 6 O at 1.99–2.08 Å
Sn ×2 at 0.2235 0.6337 0.8962; neighbours 4 O at 2.14–2.80 Å
P ×2 at 0.3064 0.9659 0.7763; neighbours 4 O at 1.50–1.57 Å
P ×2 at 0.2830 0.2536 0.9403; neighbours 4 O at 1.50–1.62 Å
P ×2 at 0.7605 0.2251 0.5131; neighbours 4 O at 1.50–1.57 Å
P ×2 at 0.6798 0.4968 0.6752; neighbours 4 O at 1.48–1.66 Å
O ×2 at 0.0445 0.0238 0.7409; neighbours 1 P at 1.52 Å, 1 Sn at 2.01 Å
O ×2 at 0.3598 0.0635 0.8842; neighbours 2 P at 1.57–1.62 Å
O ×2 at 0.5211 0.0280 0.7236; neighbours 1 P at 1.54 Å, 1 Sn at 2.04 Å, 1 Li at 2.42 Å
O ×2 at 0.8462 0.1014 0.5748; neighbours 1 P at 1.50 Å, 1 Sn at 2.00 Å
O ×2 at 0.9961 0.2675 0.9311; neighbours 1 P at 1.50 Å, 1 Li at 1.92 Å, 1 Sn at 2.80 Å
O ×2 at 0.4773 0.1980 0.4756; neighbours 1 P at 1.52 Å, 1 Sn at 1.99 Å
O ×2 at 0.4229 0.3786 0.8924; neighbours 1 P at 1.53 Å, 1 Li at 2.04 Å, 1 Sn at 2.28 Å
O ×2 at 0.9234 0.2209 0.4306; neighbours 1 P at 1.52 Å, 1 Li at 2.01 Å, 1 Sn at 2.08 Å
O ×2 at 0.6891 0.2241 0.2264; neighbours 1 P at 1.50 Å, 1 Li at 1.98 Å, 1 Sn at 2.36 Å
O ×2 at 0.8243 0.4245 0.7511; neighbours 1 P at 1.49 Å, 1 Li at 1.83 Å
O ×2 at 0.8042 0.4142 0.5746; neighbours 2 P at 1.57–1.66 Å, 1 Li at 2.41 Å
O ×2 at 0.3981 0.4641 0.6552; neighbours 1 P at 1.48 Å, 1 Li at 1.78 Å
O ×2 at 0.2185 0.3128 0.3123; neighbours 1 P at 1.56 Å, 1 Sn at 2.01 Å, 1 Li at 2.06 Å
O ×2 at 0.4022 0.2611 0.0416; neighbours 1 P at 1.52 Å, 1 Sn at 2.14 Å
Volume 144.2 Å³ per formula unit, formation energy −2.352 eV/atom

### MgCd2Co4O8
Space group C2 (No. 5), 30 atoms in the conventional cell
Cell: a = 10.284 Å, b = 5.716 Å, c = 6.406 Å, β = 121.21 °
Mg ×2 at 0.0000 0.1303 0.5000; neighbours 6 O at 2.03–2.07 Å
Cd ×4 at 0.6507 0.3851 0.9899; neighbours 4 O at 2.12–2.25 Å
Co ×4 at 0.7502 0.1279 0.5053; neighbours 6 O at 2.01–2.28 Å, 1 Co at 2.56 Å
Co ×2 at 0.0000 0.3760 0.0000; neighbours 4 O at 1.82–1.87 Å
Co ×2 at 0.0000 0.6140 0.5000; neighbours 6 O at 1.95–1.98 Å, 2 Co at 2.56 Å
O ×4 at 0.6554 0.3578 0.6431; neighbours 3 Co at 1.95–2.28 Å, 1 Mg at 2.07 Å, 1 Cd at 2.25 Å
O ×4 at 0.0253 0.6138 0.2189; neighbours 3 Co at 1.87–2.08 Å, 1 Cd at 2.23 Å
O ×4 at 0.8331 0.3809 0.3577; neighbours 3 Co at 1.98–2.13 Å, 1 Mg at 2.05 Å, 1 Cd at 2.12 Å
O ×4 at 0.9665 0.1422 0.7847; neighbours 2 Co at 1.82–2.01 Å, 1 Mg at 2.03 Å, 1 Cd at 2.21 Å
Volume 161.0 Å³ per formula unit, formation energy −1.369 eV/atom